Crystal structures (calculated, ±3 kJ/mol per atom)

FeBO3
Space group P2_1/c (No. 14), 40 atoms in the conventional cell
Cell: a = 3.078 Å, b = 10.163 Å, c = 12.244 Å, β = 97.92 °
Fe ×4 at 0.2403 0.6429 0.9971; neighbours 6 O at 1.86–2.16 Å
Fe ×4 at 0.7877 0.9080 0.0972; neighbours 6 O at 1.86–2.24 Å
B ×4 at 0.7099 0.6703 0.3613; neighbours 3 O at 1.36–1.38 Å
B ×4 at 0.8759 0.5474 0.2010; neighbours 3 O at 1.32–1.42 Å
O ×4 at 0.7067 0.5600 0.4267; neighbours 1 B at 1.38 Å, 3 Fe at 2.09–2.24 Å
O ×4 at 0.6846 0.7932 0.4081; neighbours 1 B at 1.38 Å, 2 Fe at 1.97–2.01 Å
O ×4 at 0.7555 0.6609 0.2524; neighbours 2 B at 1.36–1.39 Å
O ×4 at 0.8977 0.9506 0.2463; neighbours 1 B at 1.32 Å, 1 Fe at 1.86 Å
O ×4 at 0.7838 0.5456 0.0840; neighbours 1 B at 1.42 Å, 3 Fe at 2.10–2.16 Å
O ×4 at 0.2771 0.7958 0.0813; neighbours 3 Fe at 1.86–1.93 Å
Volume 47.4 Å³ per formula unit, formation energy -1032 kJ/mol

FeB6O6
Space group C2/m (No. 12), 26 atoms in the conventional cell
Cell: a = 8.171 Å, b = 5.414 Å, c = 6.719 Å, β = 124.22 °
Fe ×2 at 0.5000 0.5000 0.5000; neighbours 4 B at 2.05 Å, 4 O at 2.14 Å
B ×4 at 0.8779 0.5000 0.2397; neighbours 3 O at 1.36–1.42 Å
B ×8 at 0.6575 0.3300 0.3856; neighbours 2 O at 1.48–1.54 Å, 2 B at 1.67–1.84 Å, 1 Fe at 2.05 Å
O ×8 at 0.9553 0.2756 0.2456; neighbours 2 B at 1.36–1.48 Å, 1 Fe at 2.14 Å
O ×4 at 0.7041 0.5000 0.2396; neighbours 3 B at 1.42–1.54 Å
Volume 122.9 Å³ per formula unit, formation energy -1930 kJ/mol